## Relaxed crystal structures (computed, ±0.05 eV/atom)

### TiCu
Space group Pm-3m (No. 221), 2 atoms in the conventional cell
Cell: a = 3.073 Å
Ti ×1 at 0.0000 0.0000 0.0000; neighbours 8 Cu at 2.66 Å, 6 Ti at 3.07 Å
Cu ×1 at 0.5000 0.5000 0.5000; neighbours 8 Ti at 2.66 Å, 6 Cu at 3.07 Å
Volume 29.0 Å³ per formula unit, formation energy -0.002 eV/atom
Same arrangement of atoms: MgPd, MgRh, MnAu, LuIr

### Li3CuF6
Space group P2_1/c (No. 14), 20 atoms in the conventional cell
Cell: a = 4.927 Å, b = 5.050 Å, c = 8.889 Å, β = 123.15 °
Li ×4 at 0.2722 0.9589 0.7680; neighbours 4 F at 1.94–2.02 Å
Li ×2 at 0.5000 0.5000 0.0000; neighbours 6 F at 1.89–2.17 Å
Cu ×2 at 0.0000 0.5000 0.5000; neighbours 6 F at 1.86–1.88 Å
F ×4 at 0.6263 0.1781 0.9465; neighbours 1 Cu at 1.86 Å, 2 Li at 1.89–1.94 Å
F ×4 at 0.2528 0.1930 0.5874; neighbours 1 Cu at 1.87 Å, 2 Li at 1.95–2.02 Å
F ×4 at 0.9038 0.4131 0.2703; neighbours 1 Cu at 1.88 Å, 3 Li at 1.94–2.17 Å
Volume 92.6 Å³ per formula unit, formation energy -2.505 eV/atom

### BaMo4P2O16
Space group I-42m (No. 121), 46 atoms in the conventional cell
Cell: a = 7.451 Å, c = 11.078 Å
Ba ×2 at 0.0000 0.0000 0.5000; neighbours 12 O at 2.85–3.04 Å
Mo ×8 at 0.8775 0.8775 0.8705; neighbours 6 O at 1.68–2.39 Å, 1 Mo at 2.58 Å
P ×4 at 0.5000 0.0000 0.0000; neighbours 4 O at 1.54 Å
O ×8 at 0.8592 0.8592 0.7196; neighbours 1 Mo at 1.68 Å, 1 Ba at 2.85 Å
O ×16 at 0.6266 0.1135 0.5787; neighbours 1 P at 1.54 Å, 1 Mo at 2.05 Å, 1 Ba at 3.04 Å
O ×8 at 0.8700 0.1300 0.9135; neighbours 3 Mo at 1.94–2.39 Å
Volume 307.5 Å³ per formula unit, formation energy -2.370 eV/atom

### Sr2Cu2BiO7
Space group Ima2 (No. 46), 48 atoms in the conventional cell
Cell: a = 26.019 Å, b = 5.144 Å, c = 5.085 Å
Sr ×8 at 0.6375 0.4992 0.9770; neighbours 9 O at 2.51–2.97 Å
Cu ×8 at 0.5559 0.4997 0.4773; neighbours 4 O at 1.85 Å
Bi ×4 at 0.7500 0.0086 0.0029; neighbours 4 O at 2.13–2.16 Å
O ×4 at 0.7500 0.4155 0.9214; neighbours 2 Bi at 2.13–2.16 Å, 2 Sr at 2.97 Å
O ×8 at 0.5703 0.7499 0.7273; neighbours 2 Cu at 1.85 Å, 2 Sr at 2.52 Å
O ×8 at 0.5706 0.2501 0.2271; neighbours 2 Cu at 1.85 Å, 2 Sr at 2.51 Å
O ×8 at 0.6682 0.9950 0.9770; neighbours 1 Bi at 2.13 Å, 4 Sr at 2.67–2.71 Å
Volume 170.1 Å³ per formula unit, formation energy -1.380 eV/atom